## Crystal structures (calculated, ±3 kJ/mol per atom)

Fe3Se4S2
Space group Pm (No. 6), 18 atoms in the conventional cell
Cell: a = 7.402 Å, b = 3.508 Å, c = 10.771 Å, β = 98.91 °
Fe ×1 at 0.1692 0.0000 0.3379; neighbours 1 S at 2.26 Å, 5 Se at 2.34–2.36 Å
Fe ×1 at 0.4991 0.0000 0.9986; neighbours 2 S at 2.28 Å, 4 Se at 2.33 Å
Fe ×1 at 0.8378 0.0000 0.6716; neighbours 1 S at 2.23 Å, 5 Se at 2.33–2.36 Å
Fe ×1 at 0.6659 0.5000 0.3281; neighbours 2 S at 2.30 Å, 4 Se at 2.32–2.36 Å
Fe ×1 at 0.0010 0.5000 0.9934; neighbours 2 S at 2.28 Å, 4 Se at 2.32–2.36 Å
Fe ×1 at 0.3335 0.5000 0.6684; neighbours 4 S at 2.30 Å, 2 Se at 2.32 Å
Se ×1 at 0.6527 0.0000 0.4729; neighbours 3 Fe at 2.36 Å, 1 S at 2.47 Å
Se ×1 at 0.9860 0.0000 0.1384; neighbours 3 Fe at 2.36 Å, 1 S at 2.46 Å
Se ×1 at 0.6825 0.5000 0.9465; neighbours 3 Fe at 2.33 Å, 1 Se at 2.41 Å
Se ×1 at 0.0173 0.5000 0.6174; neighbours 3 Fe at 2.32 Å, 1 Se at 2.45 Å
Se ×1 at 0.3488 0.5000 0.2808; neighbours 3 Fe at 2.32–2.34 Å, 1 Se at 2.46 Å
Se ×1 at 0.3164 0.5000 0.0503; neighbours 3 Fe at 2.32 Å, 1 Se at 2.46 Å
Se ×1 at 0.6516 0.5000 0.7208; neighbours 3 Fe at 2.33 Å, 1 Se at 2.41 Å
Se ×1 at 0.9840 0.5000 0.3877; neighbours 3 Fe at 2.34 Å, 1 Se at 2.45 Å
S ×1 at 0.6751 0.0000 0.1917; neighbours 3 Fe at 2.28–2.30 Å, 1 Se at 2.46 Å
S ×1 at 0.0140 0.0000 0.8597; neighbours 3 Fe at 2.23–2.28 Å, 1 S at 2.44 Å
S ×1 at 0.3426 0.0000 0.5300; neighbours 3 Fe at 2.26–2.31 Å, 1 Se at 2.47 Å
S ×1 at 0.3224 0.0000 0.8058; neighbours 3 Fe at 2.28–2.30 Å, 1 S at 2.44 Å
Volume 138.1 Å³ per formula unit, formation energy -387 kJ/mol

Fe2SeS
Space group P-6m2 (No. 187), 4 atoms in the conventional cell
Cell: a = 3.642 Å, c = 5.814 Å
Fe ×2 at 0.0000 0.0000 0.7361; neighbours 3 S at 2.51 Å, 3 Se at 2.60 Å
Se ×1 at 0.3333 0.6667 0.0000; neighbours 6 Fe at 2.60 Å
S ×1 at 0.6667 0.3333 0.5000; neighbours 6 Fe at 2.51 Å
Volume 66.8 Å³ per formula unit, formation energy -139 kJ/mol

Fe2SiS4
Space group P-3m1 (No. 164), 14 atoms in the conventional cell
Cell: a = 7.123 Å, c = 5.837 Å
Fe ×3 at 0.5000 0.0000 0.5000; neighbours 6 S at 2.46–2.51 Å
Fe ×1 at 0.0000 0.0000 0.0000; neighbours 6 S at 2.57 Å
Si ×2 at 0.6667 0.3333 0.9079; neighbours 4 S at 2.11–2.14 Å
S ×6 at 0.3494 0.1747 0.7592; neighbours 1 Si at 2.14 Å, 3 Fe at 2.51–2.57 Å
S ×2 at 0.6667 0.3333 0.2699; neighbours 1 Si at 2.11 Å, 3 Fe at 2.46 Å
Volume 128.2 Å³ per formula unit, formation energy -428 kJ/mol

Y6FeSi2S14
Space group P1 (No. 1), 23 atoms in the conventional cell
Cell: a = 5.592 Å, b = 9.756 Å, c = 9.787 Å, α = 119.83 °, β = 90.02 °, γ = 90.01 °
Y ×1 at 0.2510 0.2308 0.3597; neighbours 8 S at 2.72–3.11 Å
Y ×1 at 0.2510 0.6441 0.8724; neighbours 8 S at 2.71–3.11 Å
Y ×1 at 0.2518 0.1276 0.7713; neighbours 8 S at 2.72–3.11 Å
Y ×1 at 0.7553 0.7704 0.6412; neighbours 8 S at 2.72–3.04 Å
Y ×1 at 0.7529 0.3548 0.1270; neighbours 8 S at 2.71–3.01 Å
Y ×1 at 0.7537 0.8731 0.2282; neighbours 8 S at 2.69–3.02 Å
Fe ×1 at 0.4795 0.9990 0.9993; neighbours 6 S at 2.51–2.55 Å
Si ×1 at 0.8357 0.3330 0.6675; neighbours 4 S at 2.08–2.13 Å
Si ×1 at 0.3423 0.6667 0.3326; neighbours 4 S at 2.09–2.13 Å
S ×1 at 0.4631 0.3338 0.6677; neighbours 1 Si at 2.08 Å, 3 Y at 2.91 Å
S ×1 at 0.9692 0.6659 0.3319; neighbours 1 Si at 2.09 Å, 3 Y at 2.93 Å
S ×1 at 0.7217 0.1591 0.2507; neighbours 1 Fe at 2.55 Å, 4 Y at 2.69–3.11 Å
S ×1 at 0.7205 0.7520 0.9084; neighbours 1 Fe at 2.51 Å, 4 Y at 2.72–3.11 Å
S ×1 at 0.7210 0.0901 0.8418; neighbours 1 Fe at 2.52 Å, 4 Y at 2.71–3.11 Å
S ×1 at 0.2380 0.8385 0.7487; neighbours 1 Fe at 2.54 Å, 4 Y at 2.71–3.04 Å
S ×1 at 0.2391 0.2487 0.0893; neighbours 1 Fe at 2.53 Å, 4 Y at 2.73–3.01 Å
S ×1 at 0.2394 0.9124 0.1611; neighbours 1 Fe at 2.52 Å, 4 Y at 2.72–3.02 Å
S ×1 at 0.9859 0.1051 0.5220; neighbours 1 Si at 2.13 Å, 3 Y at 2.77–2.93 Å
S ×1 at 0.9855 0.4795 0.5856; neighbours 1 Si at 2.13 Å, 3 Y at 2.76–2.91 Å
S ×1 at 0.9858 0.4155 0.8950; neighbours 1 Si at 2.13 Å, 3 Y at 2.78–2.92 Å
S ×1 at 0.4914 0.8947 0.4781; neighbours 1 Si at 2.13 Å, 3 Y at 2.77–2.95 Å
S ×1 at 0.4908 0.5207 0.4153; neighbours 1 Si at 2.13 Å, 3 Y at 2.77–2.93 Å
S ×1 at 0.4909 0.5845 0.1051; neighbours 1 Si at 2.13 Å, 3 Y at 2.77–2.94 Å
Volume 463.1 Å³ per formula unit, formation energy -4173 kJ/mol